Relaxed crystal structures (calculated, machine-learned potential, ±3 kJ/mol per atom)

### Li4Ni3Fe2Ti3O16
Space group P1 (No. 1), 28 atoms in the conventional cell
Cell: a = 5.717 Å, b = 5.753 Å, c = 9.435 Å, α = 92.36 °, β = 90.35 °, γ = 119.03 °
Li ×1 at 0.6711 0.3391 0.8968
Li ×1 at 0.9850 0.9539 0.9904
Li ×1 at 0.9900 0.9849 0.4950
Li ×1 at 0.3355 0.6847 0.3996
Ti ×1 at 0.8313 0.1687 0.2150
Ti ×1 at 0.3392 0.1793 0.2188
Ti ×1 at 0.1708 0.3431 0.7107
Fe ×1 at 0.6671 0.3439 0.4969
Fe ×1 at 0.3326 0.6634 0.9837
Ni ×1 at 0.8251 0.6510 0.2082
Ni ×1 at 0.6658 0.8397 0.7147
Ni ×1 at 0.1723 0.8398 0.7152
O ×1 at 0.8517 0.1892 0.5964
O ×1 at 0.5253 0.0375 0.3338
O ×1 at 0.6610 0.3231 0.1035
O ×1 at 0.9954 0.9827 0.3067
O ×1 at 0.0021 0.0074 0.8087
O ×1 at 0.3335 0.1840 0.5978
O ×1 at 0.9637 0.4878 0.3332
O ×1 at 0.4980 0.4731 0.3425
O ×1 at 0.1508 0.3027 0.1012
O ×1 at 0.8423 0.6873 0.6042
O ×1 at 0.4750 0.5184 0.8512
O ×1 at 0.0440 0.5228 0.8510
O ×1 at 0.3379 0.6783 0.6114
O ×1 at 0.6650 0.8198 0.0959
O ×1 at 0.4871 0.9721 0.8328
O ×1 at 0.1842 0.8279 0.0924
Volume 271.0 Å³ per formula unit, formation energy −5694 kJ/mol

---

### Li10Ni3Fe3Ti2O16
Space group P1 (No. 1), 34 atoms in the conventional cell
Cell: a = 5.850 Å, b = 5.868 Å, c = 9.675 Å, α = 89.89 °, β = 89.70 °, γ = 60.35 °
Li ×1 at 0.1930 0.6114 0.9594
Li ×1 at 0.1893 0.1961 0.9573
Li ×1 at 0.3266 0.3403 0.7476
Li ×1 at 0.6019 0.2002 0.9603
Li ×1 at 0.3888 0.8016 0.4610
Li ×1 at 0.9962 0.0000 0.0263
Li ×1 at 0.6658 0.6733 0.2497
Li ×1 at 0.8047 0.8035 0.4670
Li ×1 at 0.9960 0.0047 0.5267
Li ×1 at 0.7959 0.4016 0.4650
Ti ×1 at 0.3421 0.3213 0.4857
Ti ×1 at 0.6738 0.6574 0.9853
Fe ×1 at 0.1718 0.6572 0.2287
Fe ×1 at 0.1683 0.1686 0.2281
Fe ×1 at 0.3407 0.8282 0.7288
Ni ×1 at 0.6608 0.1685 0.2260
Ni ×1 at 0.8307 0.8331 0.7276
Ni ×1 at 0.8292 0.3406 0.7267
O ×1 at 0.1761 0.6626 0.5987
O ×1 at 0.0179 0.4988 0.3592
O ×1 at 0.0078 0.9988 0.8355
O ×1 at 0.4875 0.4933 0.3536
O ×1 at 0.1732 0.1714 0.5978
O ×1 at 0.3249 0.3375 0.1085
O ×1 at 0.0050 0.9927 0.3347
O ×1 at 0.4948 0.0191 0.3617
O ×1 at 0.5048 0.9803 0.8560
O ×1 at 0.6538 0.1789 0.5949
O ×1 at 0.3404 0.8172 0.0964
O ×1 at 0.5034 0.5142 0.8540
O ×1 at 0.6576 0.6738 0.6094
O ×1 at 0.8298 0.8230 0.0996
O ×1 at 0.9762 0.5134 0.8578
O ×1 at 0.8194 0.3437 0.0910
Volume 288.6 Å³ per formula unit, formation energy −6861 kJ/mol

---

### Li4Ni3Fe3Ti2O16
Space group P1 (No. 1), 28 atoms in the conventional cell
Cell: a = 5.709 Å, b = 5.732 Å, c = 9.334 Å, α = 89.10 °, β = 89.99 °, γ = 60.56 °
Li ×1 at 0.6683 0.6671 0.1065
Li ×1 at 0.0088 0.9999 0.0056
Li ×1 at 0.0019 0.9956 0.5058
Li ×1 at 0.3271 0.3280 0.5995
Ti ×1 at 0.6620 0.6652 0.5124
Ti ×1 at 0.3395 0.3321 0.0029
Fe ×1 at 0.8305 0.3405 0.7817
Fe ×1 at 0.8276 0.8316 0.7835
Fe ×1 at 0.6577 0.1740 0.2854
Ni ×1 at 0.3434 0.8238 0.7877
Ni ×1 at 0.1662 0.1724 0.2859
Ni ×1 at 0.1688 0.6648 0.2869
O ×1 at 0.8383 0.3247 0.3950
O ×1 at 0.9618 0.5260 0.6458
O ×1 at 0.6607 0.6649 0.8957
O ×1 at 0.0170 0.9948 0.6936
O ×1 at 0.9973 0.0044 0.1944
O ×1 at 0.8019 0.8646 0.4038
O ×1 at 0.5218 0.5050 0.6441
O ×1 at 0.5026 0.9604 0.6573
O ×1 at 0.6670 0.1615 0.9093
O ×1 at 0.3177 0.8407 0.3968
O ×1 at 0.4748 0.0404 0.1717
O ×1 at 0.5087 0.4581 0.1644
O ×1 at 0.3307 0.3318 0.3863
O ×1 at 0.1651 0.1802 0.9126
O ×1 at 0.0429 0.4842 0.1686
O ×1 at 0.1773 0.6698 0.9085
Volume 266.0 Å³ per formula unit, formation energy −5190 kJ/mol

---

### Li4Ni3Fe2V3O16
Space group P1 (No. 1), 28 atoms in the conventional cell
Cell: a = 5.780 Å, b = 5.788 Å, c = 9.545 Å, α = 89.44 °, β = 88.31 °, γ = 60.47 °
Li ×1 at 0.3252 0.3254 0.1037
Li ×1 at 0.9744 0.0324 0.0156
Li ×1 at 0.0289 0.9631 0.5047
Li ×1 at 0.6080 0.7201 0.5874
V ×1 at 0.1087 0.2468 0.7571
V ×1 at 0.2069 0.6878 0.8083
V ×1 at 0.3697 0.7851 0.2677
Fe ×1 at 0.3584 0.2960 0.4796
Fe ×1 at 0.7224 0.6555 0.0169
Ni ×1 at 0.6473 0.1798 0.7915
Ni ×1 at 0.8566 0.3133 0.2942
Ni ×1 at 0.8471 0.8108 0.2923
O ×1 at 0.1932 0.1284 0.3999
O ×1 at 0.9689 0.5103 0.6576
O ×1 at 0.2803 0.3668 0.8889
O ×1 at 0.0114 0.0073 0.6961
O ×1 at 0.0269 0.9590 0.1971
O ×1 at 0.2059 0.6430 0.3992
O ×1 at 0.4318 0.0771 0.6676
O ×1 at 0.4347 0.5321 0.6719
O ×1 at 0.3428 0.8141 0.9129
O ×1 at 0.7061 0.1182 0.4083
O ×1 at 0.5170 0.5043 0.1611
O ×1 at 0.4945 0.9562 0.1569
O ×1 at 0.6584 0.6705 0.3899
O ×1 at 0.8503 0.3327 0.9013
O ×1 at 0.9697 0.5216 0.1643
O ×1 at 0.8546 0.8417 0.9004
Volume 277.7 Å³ per formula unit, formation energy −5257 kJ/mol

---

### Li2FeO3
Space group P-1 (No. 2), 12 atoms in the conventional cell
Cell: a = 4.894 Å, b = 4.896 Å, c = 4.957 Å, α = 72.41 °, β = 79.54 °, γ = 63.41 °
Li ×1 at 0.5000 0.5000 0.0000
Li ×1 at 0.5000 0.0000 0.5000
Li ×2 at 0.1814 0.1552 0.9967
Fe ×2 at 0.8297 0.3289 0.4996
O ×2 at 0.5189 0.2617 0.7336
O ×2 at 0.1585 0.9030 0.7304
O ×2 at 0.1363 0.4397 0.2747
Volume 50.6 Å³ per formula unit, formation energy −1084 kJ/mol

---

### Li3FeO6
Space group P1 (No. 1), 10 atoms in the conventional cell
Cell: a = 3.180 Å, b = 5.267 Å, c = 6.081 Å, α = 100.81 °, β = 104.90 °, γ = 96.59 °
Li ×1 at 0.3662 0.7818 0.5014
Li ×1 at 0.5167 0.3044 0.7207
Li ×1 at 0.0745 0.0131 0.8965
Fe ×1 at 0.7938 0.1938 0.3201
O ×1 at 0.3696 0.3770 0.4057
O ×1 at 0.9206 0.0448 0.5725
O ×1 at 0.3430 0.6315 0.0510
O ×1 at 0.6734 0.1866 0.0230
O ×1 at 0.1939 0.6285 0.8237
O ×1 at 0.2481 0.8383 0.1854
Volume 95.3 Å³ per formula unit, formation energy −1214 kJ/mol